## Lowest-energy products of mixtures of solids, 0 K (calculated, machine-learned potential)

Tl2S + Ac2S3: no products of lower energy found
Rb2Se + Ni: no products of lower energy found